Relaxed crystal structure (calculated, from a machine-learned potential, ±0.05 eV/atom)

LiMnH8P3O13
Space group P-1 (No. 2), 52 atoms in the conventional cell
Cell: a = 7.021 Å, b = 7.541 Å, c = 9.885 Å, α = 84.38 °, β = 74.88 °, γ = 78.37 °
Li ×1 at 0.0000 0.0000 0.0000; neighbours 6 O at 2.11–2.15 Å
Li ×1 at 0.0000 0.5000 0.5000; neighbours 6 O at 1.98–2.21 Å
Mn ×2 at 0.8217 0.8088 0.7609; neighbours 7 O at 2.12–2.38 Å
P ×2 at 0.3264 0.8086 0.7421; neighbours 4 O at 1.48–1.61 Å
P ×2 at 0.2416 0.8060 0.4762; neighbours 4 O at 1.47–1.61 Å
P ×2 at 0.5893 0.4611 0.7326; neighbours 4 O at 1.48–1.61 Å
H ×2 at 0.3640 0.9926 0.9673; neighbours 1 O at 0.97 Å
H ×2 at 0.8092 0.8105 0.4436; neighbours 1 O at 0.96 Å
H ×2 at 0.3092 0.8659 0.0960; neighbours 1 O at 0.98 Å
H ×2 at 0.9295 0.7368 0.2088; neighbours 1 O at 0.98 Å
H ×2 at 0.6886 0.6893 0.3976; neighbours 1 O at 0.97 Å
H ×2 at 0.8566 0.6651 0.0124; neighbours 1 O at 0.99 Å
H ×2 at 0.6537 0.6234 0.0024; neighbours 1 O at 0.98 Å
H ×2 at 0.0955 0.6365 0.0921; neighbours 1 O at 0.97 Å
O ×2 at 0.4780 0.8781 0.7918; neighbours 1 P at 1.48 Å, 1 Mn at 2.31 Å
O ×2 at 0.2710 0.9896 0.0592; neighbours 2 H at 0.97 Å, 1 Li at 2.12 Å, 1 Mn at 2.33 Å
O ×2 at 0.1900 0.9613 0.3813; neighbours 1 P at 1.47 Å, 1 Mn at 2.12 Å
O ×2 at 0.3602 0.8652 0.5771; neighbours 2 P at 1.60 Å
O ×2 at 0.1103 0.8593 0.8125; neighbours 1 P at 1.48 Å, 1 Li at 2.11 Å, 1 Mn at 2.32 Å
O ×2 at 0.9856 0.7398 0.1073; neighbours 2 H at 0.97 Å, 1 Li at 2.15 Å
O ×2 at 0.8234 0.7093 0.3870; neighbours 2 H at 0.96 Å, 1 Li at 2.21 Å
O ×2 at 0.7914 0.6232 0.9474; neighbours 2 H at 0.98 Å, 1 Mn at 2.19 Å
O ×2 at 0.7574 0.5617 0.6768; neighbours 1 P at 1.49 Å, 1 Li at 2.11 Å, 1 Mn at 2.28 Å
O ×2 at 0.0830 0.7090 0.5614; neighbours 1 P at 1.48 Å, 1 Li at 1.98 Å, 1 Mn at 2.38 Å
O ×2 at 0.4216 0.6609 0.3893; neighbours 2 P at 1.61 Å
O ×2 at 0.3776 0.5919 0.7428; neighbours 2 P at 1.59 Å
O ×2 at 0.4218 0.6482 0.1338; neighbours 1 P at 1.48 Å
Volume 247.1 Å³ per formula unit, formation energy -1.860 eV/atom

* * *

Relaxed crystal structures (±1.2 kcal/mol per atom)

NiSn2O6F6
Space group P-1 (No. 2), 15 atoms in the conventional cell
Cell: a = 6.027 Å, b = 6.192 Å, c = 6.525 Å, α = 115.82 °, β = 92.88 °, γ = 93.09 °
Ni ×1 at 0.0000 0.0000 0.0000
Sn ×2 at 0.4604 0.3882 0.2070
O ×2 at 0.1569 0.2877 0.1689
O ×2 at 0.9884 0.7452 0.4390
O ×2 at 0.9163 0.2052 0.6946
F ×2 at 0.6905 0.1783 0.0586
F ×2 at 0.5691 0.3162 0.4716
F ×2 at 0.6028 0.6558 0.1665
Volume 218.2 Å³ per formula unit, formation energy -510 kcal/mol

---

NaBa3Ir2O9
Space group C2/c (No. 15), 60 atoms in the conventional cell
Cell: a = 5.843 Å, b = 10.114 Å, c = 14.507 Å, β = 90.65 °
Ba ×8 at 0.5034 0.8331 0.0865
Ba ×4 at 0.5000 0.4992 0.2500
Na ×4 at 0.5000 0.5000 0.5000
Ir ×8 at 0.4936 0.1664 0.3423
O ×8 at 0.7465 0.9117 0.5928
O ×8 at 0.5120 0.3227 0.0886
O ×8 at 0.2781 0.0885 0.0841
O ×8 at 0.7281 0.7576 0.7539
O ×4 at 0.5000 0.9859 0.7500
Volume 214.3 Å³ per formula unit, formation energy -669 kcal/mol

---

MnH9C4N3O6
Space group Pnna (No. 52), 92 atoms in the conventional cell
Cell: a = 8.386 Å, b = 11.824 Å, c = 9.076 Å
Mn ×4 at 0.2617 0.2500 0.7500
H ×4 at 0.2500 0.5000 0.6917
H ×8 at 0.6086 0.2732 0.9281
H ×8 at 0.3284 0.4200 0.0768
H ×8 at 0.4195 0.3786 0.2450
H ×8 at 0.1878 0.5600 0.4632
C ×4 at 0.2500 0.5000 0.8123
C ×8 at 0.5298 0.2134 0.9856
C ×4 at 0.2500 0.5000 0.2610
N ×8 at 0.3406 0.4267 0.1878
N ×4 at 0.2500 0.5000 0.4072
O ×8 at 0.2636 0.4063 0.8765
O ×8 at 0.4115 0.1751 0.9168
O ×8 at 0.5632 0.1881 0.1162
Volume 225.0 Å³ per formula unit, formation energy -438 kcal/mol